Crystal structures of RbMg14Nb (computed, from a machine-learned potential, ±7 meV/atom)

A) P4/mmm, 379.5 Å³ per formula unit, relative energy 0 meV/atom; a = 6.671 Å, c = 8.528 Å
   Rb (0.000, 0.000, 0.500): 14 Mg at 3.34–4.26 Å, 4 Nb at 4.72 Å
   Mg (0.000, 0.000, 0.000): 12 Mg at 3.31–3.34 Å, 2 Rb at 4.26 Å
   Mg (0.500, 0.500, 0.000): 12 Mg at 3.01–3.34 Å
   Mg (0.500, 0.000, 0.500): 8 Mg at 3.21 Å, 2 Nb at 3.34 Å, 2 Rb at 3.34 Å
   Mg (0.500, 0.000, 0.000): 12 Mg at 3.16–3.34 Å
   Mg (0.272, 0.728, 0.754): 8 Mg at 3.01–3.31 Å, 1 Nb at 3.06 Å, 1 Rb at 3.35 Å
   Nb (0.500, 0.500, 0.500): 12 Mg at 3.06–3.34 Å, 4 Rb at 4.72 Å
B) P-6m2, 382.7 Å³ per formula unit, relative energy 37 meV/atom; a = 6.509 Å, c = 10.429 Å
   Rb (0.667, 0.333, 0.000): 18 Mg at 3.26–4.51 Å
   Mg (0.678, 0.839, 0.000): 10 Mg at 3.14–3.40 Å, 2 Rb at 3.26 Å
   Mg (0.660, 0.830, 0.500): 10 Mg at 3.04–3.32 Å, 2 Nb at 3.25 Å
   Mg (0.833, 0.167, 0.273): 1 Nb at 3.02 Å, 10 Mg at 3.04–3.40 Å, 1 Rb at 3.41 Å
   Mg (0.333, 0.667, 0.239): 12 Mg at 3.16–3.28 Å, 3 Rb at 4.51 Å
   Nb (0.667, 0.333, 0.500): 12 Mg at 3.02–3.25 Å

---

Crystal structures of RbMg14SbO16 (±20 kJ/mol)

A) P4mm, 346.8 Å³ per formula unit, energy above the lowest 12.4 kJ/mol; a = 8.297 Å, c = 5.037 Å
   Rb: 10 O at 2.42–3.46 Å
   Mg: 5 O at 1.90–2.17 Å
   Sb: 5 O at 2.02–2.12 Å
   O: 4 to 5 Mg at 1.90–2.17 Å, 0 to 2 Rb at 2.42–3.46 Å, 0 to 1 Sb at 2.02–2.12 Å
B) Pmm2, 360.4 Å³ per formula unit, energy above the lowest 0.0 kJ/mol; a = 8.126 Å, b = 8.265 Å, c = 5.367 Å
   Rb: 10 O at 2.41–3.31 Å
   Mg: 5 O at 1.89–2.21 Å
   Sb: 5 O at 2.00–2.18 Å
   O: 3 to 5 Mg at 1.89–2.21 Å, 0 to 2 Rb at 2.41–3.31 Å, 0 to 1 Sb at 2.00–2.18 Å

---

Crystal structures of RbMg14SiO16 (±5 kcal/mol)

1) Pm, 352.3 Å³ per formula unit, relative energy 51.4 kcal/mol; a = 4.152 Å, b = 7.882 Å, c = 10.767 Å, β = 90.1 °
   Rb: 5 O at 2.56–2.79 Å
   Mg: 5 to 6 O at 1.91–2.55 Å
   Si: 4 O at 1.68–1.80 Å
   O: 0 to 1 Si at 1.68–1.80 Å, 3 to 6 Mg at 1.91–2.55 Å, 0 to 2 Rb at 2.56–2.79 Å
2) Pm, 403.6 Å³ per formula unit, relative energy 0.0 kcal/mol; a = 4.142 Å, b = 8.169 Å, c = 11.927 Å, β = 90.0 °
   Rb: 5 O at 2.83–3.47 Å
   Mg: 5 to 6 O at 1.94–2.40 Å
   Si: 4 O at 1.63–1.71 Å
   O: 3 to 6 Mg at 1.94–2.40 Å, 0 to 2 Rb at 2.83–3.47 Å, 0 to 1 Si at 1.63–1.71 Å

---

Crystal structures of RbMg14TiO16

1) Pmm2, 341.7 Å³ per formula unit, relative energy 0.0 kcal/mol; a = 4.135 Å, b = 8.231 Å, c = 10.038 Å
   Rb: 10 O at 2.46–3.70 Å
   Mg: 5 to 6 O at 1.96–2.48 Å
   Ti: 6 O at 1.90–2.78 Å
   O: 3 to 6 Mg at 1.96–2.48 Å, 0 to 2 Ti at 1.90–2.78 Å, 0 to 2 Rb at 2.46–3.70 Å

2) Pmm2, 320.5 Å³ per formula unit, relative energy 21.0 kcal/mol; a = 4.270 Å, b = 8.502 Å, c = 8.828 Å
   Rb: 10 O at 2.25–3.53 Å
   Mg: 5 to 6 O at 1.87–2.32 Å
   Ti: 6 O at 1.99–2.15 Å
   O: 0 to 2 Ti at 1.99–2.15 Å, 3 to 6 Mg at 1.87–2.32 Å, 0 to 2 Rb at 2.25–3.53 Å